Relaxed crystal structures (computed, from a machine-learned potential, ±0.05 eV per atom)

### Na3Mg5H3Si8O24
Space group P1 (No. 1), 129 atoms in the conventional cell
Cell: a = 5.251 Å, b = 9.836 Å, c = 27.301 Å, α = 80.01 °, β = 88.02 °, γ = 77.22 °
Na: neighbours 6 to 8 O at 2.25–2.97 Å
Mg: neighbours 6 O at 1.96–2.23 Å
Si: neighbours 4 O at 1.57–1.69 Å
H: neighbours 1 O at 0.95–0.98 Å
O: neighbours 0 to 2 Si at 1.57–1.69 Å, 0 to 2 Na at 2.25–2.97 Å, 0 to 3 Mg at 1.96–2.23 Å, 0 to 1 H at 0.95–0.98 Å
Volume 451.5 Å³ per formula unit, formation energy -125.46 eV per formula unit

### Na3Mg5H2Si8O24
Space group P2_1 (No. 4), 84 atoms in the conventional cell
Cell: a = 5.254 Å, b = 17.996 Å, c = 9.809 Å, β = 103.40 °
Na ×2 at 0.9524 0.2381 0.7340
Na ×2 at 0.4617 0.4787 0.7260
Na ×2 at 0.5345 0.5219 0.2649
Mg ×2 at 0.4710 0.8400 0.7437
Mg ×2 at 0.5282 0.1623 0.2528
Mg ×2 at 0.9815 0.9327 0.7472
Mg ×2 at 0.0372 0.0779 0.2616
Mg ×2 at 0.0286 0.2519 0.2535
Si ×2 at 0.3187 0.3345 0.5341
Si ×2 at 0.6803 0.6673 0.4642
Si ×2 at 0.8254 0.4183 0.5445
Si ×2 at 0.1787 0.5824 0.4578
Si ×2 at 0.2312 0.4138 0.9707
Si ×2 at 0.7655 0.5778 0.0327
Si ×2 at 0.7354 0.3345 0.9730
Si ×2 at 0.2570 0.6645 0.0264
H ×2 at 0.2672 0.2459 0.0447
H ×2 at 0.7767 0.2513 0.4564
O ×2 at 0.1257 0.3847 0.6038
O ×2 at 0.8774 0.6170 0.3968
O ×2 at 0.9660 0.3676 0.9034
O ×2 at 0.0189 0.6347 0.0920
O ×2 at 0.6998 0.2496 0.9121
O ×2 at 0.3748 0.8563 0.4041
O ×2 at 0.6268 0.1457 0.5967
O ×2 at 0.7366 0.2510 0.3566
O ×2 at 0.2463 0.9179 0.6232
O ×2 at 0.7548 0.0857 0.3745
O ×2 at 0.3158 0.2511 0.1443
O ×2 at 0.2424 0.3363 0.3668
O ×2 at 0.7542 0.6657 0.6316
O ×2 at 0.2807 0.2509 0.5939
O ×2 at 0.1892 0.8365 0.8606
O ×2 at 0.8166 0.1637 0.1409
O ×2 at 0.4636 0.3776 0.9068
O ×2 at 0.5237 0.6194 0.0891
O ×2 at 0.2145 0.5067 0.3855
O ×2 at 0.8036 0.4929 0.6261
O ×2 at 0.1729 0.4953 0.8840
O ×2 at 0.8064 0.4996 0.1065
O ×2 at 0.2999 0.4195 0.1350
O ×2 at 0.6964 0.5809 0.8644
Volume 451.1 Å³ per formula unit, formation energy -122.30 eV per formula unit

### Mg13Nb2H32
Space group C222 (No. 21), 94 atoms in the conventional cell
Cell: a = 9.472 Å, b = 9.524 Å, c = 9.476 Å
Mg ×4 at 0.7500 0.2500 0.4973
Mg ×4 at 0.7500 0.7500 0.9897
Mg ×8 at 0.2259 0.4875 0.2487
Mg ×8 at 0.9954 0.7648 0.2381
Mg ×2 at 0.5000 0.5000 0.5000
Nb ×2 at 0.5000 0.5000 0.0000
Nb ×2 at 0.0000 0.5000 0.5000
H ×8 at 0.8893 0.8739 0.6319
H ×8 at 0.8481 0.3527 0.1666
H ×8 at 0.6552 0.6353 0.3694
H ×8 at 0.1422 0.6604 0.8667
H ×8 at 0.0907 0.1513 0.9269
H ×8 at 0.1555 0.5897 0.4242
H ×8 at 0.3938 0.4338 0.1487
H ×8 at 0.9318 0.3855 0.6409
Volume 427.4 Å³ per formula unit, formation energy -10.10 eV per formula unit

### MgNi4NdH7
Space group F-43m (No. 216), 52 atoms in the conventional cell
Cell: a = 7.614 Å
Nd ×4 at 0.7500 0.2500 0.7500
Mg ×4 at 0.5000 0.5000 0.5000
Ni ×16 at 0.1263 0.6263 0.3737
H ×24 at 0.5000 0.5000 0.2428
H ×4 at 0.2500 0.7500 0.2500
Volume 110.3 Å³ per formula unit, formation energy -3.27 eV per formula unit